## Crystal structures (computed, machine-learned potential, ±5 kJ/mol per atom)

### SrLaMnTaO6
Space group Pc (No. 7), 20 atoms in the conventional cell
Cell: a = 5.654 Å, b = 5.771 Å, c = 9.806 Å, β = 125.12 °
Sr ×2 at 0.2566 0.7867 0.2494; neighbours 10 O at 2.48–3.29 Å
La ×2 at 0.7361 0.2998 0.2469; neighbours 10 O at 2.39–3.37 Å
Ta ×2 at 0.9989 0.2457 0.9994; neighbours 6 O at 1.97–2.00 Å
Mn ×2 at 0.4976 0.2451 0.4989; neighbours 6 O at 2.15–2.19 Å
O ×2 at 0.8352 0.2780 0.7607; neighbours 1 Ta at 1.97 Å, 1 Mn at 2.15 Å, 2 Sr at 2.48–3.23 Å, 2 La at 2.49–3.37 Å
O ×2 at 0.2483 0.5212 0.0454; neighbours 1 Ta at 2.00 Å, 1 Mn at 2.18 Å, 1 Sr at 2.50 Å, 2 La at 2.62–2.88 Å
O ×2 at 0.6863 0.5487 0.4621; neighbours 1 Ta at 1.98 Å, 1 Mn at 2.19 Å, 1 Sr at 2.51 Å, 2 La at 2.70–2.78 Å
O ×2 at 0.3316 0.0565 0.0464; neighbours 1 Ta at 1.99 Å, 1 Mn at 2.15 Å, 1 La at 2.43 Å, 2 Sr at 2.75–2.84 Å
O ×2 at 0.7646 0.0381 0.4516; neighbours 1 Ta at 1.99 Å, 1 Mn at 2.17 Å, 1 La at 2.44 Å, 2 Sr at 2.78–2.82 Å
O ×2 at 0.1447 0.7747 0.7391; neighbours 1 Ta at 2.00 Å, 1 Mn at 2.15 Å, 2 La at 2.39–3.33 Å, 2 Sr at 2.60–3.29 Å
Volume 130.9 Å³ per formula unit, formation energy -3128 kJ/mol

### MgCo3C
Space group Pm-3m (No. 221), 5 atoms in the conventional cell
Cell: a = 3.781 Å
Mg ×1 at 0.5000 0.5000 0.5000; neighbours 12 Co at 2.67 Å
Co ×3 at 0.5000 0.0000 0.0000; neighbours 2 C at 1.89 Å, 4 Mg at 2.67 Å, 8 Co at 2.67 Å
C ×1 at 0.0000 0.0000 0.0000; neighbours 6 Co at 1.89 Å
Volume 54.0 Å³ per formula unit, formation energy -26 kJ/mol

### Li2FeF4
Space group P4/m (No. 83), 14 atoms in the conventional cell
Cell: a = 7.563 Å, c = 3.286 Å
Li ×4 at 0.2204 0.7344 0.0000; neighbours 4 F at 1.83–2.10 Å
Fe ×2 at 0.5000 0.0000 0.5000; neighbours 6 F at 1.96–2.13 Å
F ×4 at 0.3282 0.9503 0.0000; neighbours 2 Li at 1.83–2.10 Å, 2 Fe at 2.13 Å
F ×4 at 0.3737 0.2261 0.5000; neighbours 2 Li at 1.84 Å, 1 Fe at 1.96 Å
Volume 94.0 Å³ per formula unit, formation energy -1891 kJ/mol

### Fe7VP12O48
Space group P1 (No. 1), 68 atoms in the conventional cell
Cell: a = 8.568 Å, b = 8.603 Å, c = 11.949 Å, α = 89.75 °, β = 89.97 °, γ = 89.12 °
V: neighbours 6 O at 1.75–2.00 Å
Fe: neighbours 6 O at 1.89–2.19 Å
P: neighbours 4 O at 1.49–1.60 Å
O: neighbours 1 P at 1.49–1.60 Å, 0 to 1 Fe at 1.89–2.19 Å, 0 to 1 V at 1.75–2.00 Å
Volume 880.6 Å³ per formula unit, formation energy -12222 kJ/mol

### Ca5Hg3
Space group I4/mcm (No. 140), 32 atoms in the conventional cell
Cell: a = 8.077 Å, c = 14.833 Å
Ca ×4 at 0.0000 0.0000 0.5000; neighbours 6 Hg at 3.16–3.71 Å, 8 Ca at 3.72 Å
Ca ×16 at 0.6669 0.1669 0.1471; neighbours 5 Hg at 3.17–3.37 Å, 11 Ca at 3.59–4.37 Å
Hg ×4 at 0.5000 0.5000 0.2500; neighbours 10 Ca at 3.37–3.71 Å
Hg ×8 at 0.8688 0.3688 0.0000; neighbours 1 Hg at 3.00 Å, 8 Ca at 3.16–3.26 Å
Volume 241.9 Å³ per formula unit, formation energy -364 kJ/mol

### Na2HgInF6
Space group Fm-3m (No. 225), 40 atoms in the conventional cell
Cell: a = 8.920 Å
Na ×8 at 0.2500 0.2500 0.2500
In ×4 at 0.5000 0.0000 0.5000; neighbours 6 F at 2.06 Å
Hg ×4 at 0.5000 0.5000 0.5000; neighbours 6 F at 2.40 Å
F ×24 at 0.0000 0.0000 0.2310; neighbours 1 In at 2.06 Å, 1 Hg at 2.40 Å
Volume 177.5 Å³ per formula unit, formation energy -2125 kJ/mol

### Sc3Cu4Ge4
Space group Immm (No. 71), 22 atoms in the conventional cell
Cell: a = 3.993 Å, b = 6.506 Å, c = 13.256 Å
Sc ×2 at 0.5000 0.5000 0.0000; neighbours 6 Ge at 2.82–2.88 Å, 8 Cu at 3.29 Å, 6 Sc at 3.66–3.99 Å
Sc ×4 at 0.5000 0.0000 0.8734; neighbours 8 Ge at 2.88–3.47 Å, 6 Cu at 2.88–2.95 Å, 5 Sc at 3.36–3.99 Å
Cu ×8 at 0.5000 0.1941 0.6723; neighbours 4 Ge at 2.40–2.47 Å, 3 Cu at 2.53–2.96 Å, 5 Sc at 2.88–3.29 Å
Ge ×4 at 0.5000 0.5000 0.7830; neighbours 6 Cu at 2.44–2.47 Å, 5 Sc at 2.88–3.47 Å
Ge ×4 at 0.5000 0.6937 0.5000; neighbours 2 Cu at 2.40 Å, 1 Ge at 2.52 Å, 6 Sc at 2.82–2.90 Å
Volume 172.2 Å³ per formula unit, formation energy -661 kJ/mol

### Be3Ni
Space group P6_3/mmc (No. 194), 8 atoms in the conventional cell
Cell: a = 4.587 Å, c = 3.693 Å
Be ×6 at 0.8339 0.1661 0.7500; neighbours 8 Be at 2.27–2.30 Å, 4 Ni at 2.27–2.29 Å
Ni ×2 at 0.6667 0.3333 0.2500; neighbours 12 Be at 2.27–2.29 Å
Volume 33.7 Å³ per formula unit, formation energy -103 kJ/mol

* * *

## Crystal structures (±0.03 eV per atom)

### Ba2MgEuNbO6
Space group P1 (No. 1), 11 atoms in the conventional cell
Cell: a = 5.940 Å, b = 5.951 Å, c = 6.275 Å, α = 67.17 °, β = 66.46 °, γ = 60.47 °
Ba ×1 at 0.3620 0.9221 0.3440; neighbours 9 O at 2.59–3.39 Å
Ba ×1 at 0.6075 0.1534 0.6447; neighbours 9 O at 2.57–3.43 Å
Eu ×1 at 0.1665 0.7142 0.9712; neighbours 6 O at 2.33–2.60 Å
Mg ×1 at 0.7707 0.3308 0.0680; neighbours 5 O at 2.04–2.22 Å
Nb ×1 at 0.9780 0.5335 0.5143; neighbours 6 O at 1.91–2.26 Å
O ×1 at 0.3906 0.3736 0.2698; neighbours 1 Mg at 2.04 Å, 1 Nb at 2.26 Å, 1 Eu at 2.40 Å, 3 Ba at 2.62–3.39 Å
O ×1 at 0.9186 0.9423 0.2868; neighbours 1 Mg at 2.12 Å, 1 Nb at 2.22 Å, 1 Eu at 2.39 Å, 3 Ba at 2.57–3.24 Å
O ×1 at 0.0083 0.1698 0.7457; neighbours 1 Nb at 2.05 Å, 1 Mg at 2.21 Å, 1 Eu at 2.41 Å, 3 Ba at 2.75–3.31 Å
O ×1 at 0.6223 0.6591 0.7663; neighbours 1 Nb at 2.05 Å, 1 Mg at 2.22 Å, 1 Eu at 2.40 Å, 3 Ba at 2.70–3.43 Å
O ×1 at 0.8486 0.4836 0.2817; neighbours 1 Nb at 2.07 Å, 1 Mg at 2.17 Å, 1 Eu at 2.60 Å, 3 Ba at 2.79–3.24 Å
O ×1 at 0.1656 0.5874 0.6647; neighbours 1 Nb at 1.91 Å, 1 Eu at 2.33 Å, 3 Ba at 2.59–3.37 Å
Volume 171.8 Å³ per formula unit, formation energy -31.76 eV per formula unit

### SnTe2O4
Space group P1 (No. 1), 7 atoms in the conventional cell
Cell: a = 3.930 Å, b = 4.804 Å, c = 6.300 Å, α = 73.30 °, β = 73.22 °, γ = 87.80 °
Sn ×1 at 0.9781 0.0263 0.0141; neighbours 5 O at 1.96–2.14 Å
Te ×1 at 0.3548 0.4575 0.3412; neighbours 1 O at 2.13 Å
Te ×1 at 0.8283 0.6966 0.6320; neighbours 3 O at 1.99–2.12 Å
O ×1 at 0.0824 0.0123 0.6820; neighbours 1 Te at 1.99 Å, 1 Sn at 2.03 Å
O ×1 at 0.8050 0.9994 0.3450; neighbours 1 Sn at 1.96 Å, 1 Te at 1.99 Å
O ×1 at 0.9971 0.4527 0.9182; neighbours 1 Sn at 1.96 Å, 1 Te at 2.12 Å
O ×1 at 0.4544 0.8553 0.0675; neighbours 2 Sn at 2.09–2.14 Å, 1 Te at 2.13 Å
Volume 108.9 Å³ per formula unit, formation energy -6.96 eV per formula unit